# Relaxed crystal structures (calculated, ±0.05 eV per atom)

### Cs5ThP3S12
Space group P2_1/c (No. 14), 84 atoms in the conventional cell
Cell: a = 13.355 Å, b = 10.151 Å, c = 18.628 Å, β = 100.89 °
Cs ×4 at 0.0129 0.8909 0.3709; neighbours 9 S at 3.38–4.18 Å
Cs ×4 at 0.6524 0.1060 0.3124; neighbours 9 S at 3.27–4.22 Å
Cs ×4 at 0.7097 0.6522 0.2767; neighbours 11 S at 3.48–4.51 Å
Cs ×4 at 0.0384 0.6740 0.6191; neighbours 11 S at 3.48–4.30 Å
Cs ×4 at 0.6356 0.1329 0.5518; neighbours 11 S at 3.42–4.45 Å
Th ×4 at 0.6854 0.5959 0.5363; neighbours 9 S at 2.86–3.33 Å
P ×4 at 0.7856 0.8601 0.4829; neighbours 4 S at 2.00–2.05 Å
P ×4 at 0.5305 0.4067 0.3693; neighbours 4 S at 1.99–2.06 Å
P ×4 at 0.1451 0.6050 0.3226; neighbours 4 S at 2.01–2.07 Å
S ×4 at 0.5477 0.7519 0.6007; neighbours 1 P at 2.05 Å, 1 Th at 2.86 Å, 4 Cs at 3.58–4.19 Å
S ×4 at 0.5292 0.4304 0.5875; neighbours 1 P at 2.06 Å, 2 Th at 2.97–3.33 Å, 3 Cs at 3.46–4.51 Å
S ×4 at 0.6789 0.3991 0.4235; neighbours 1 P at 2.05 Å, 1 Th at 2.89 Å, 4 Cs at 3.60–4.07 Å
S ×4 at 0.8406 0.3946 0.5650; neighbours 1 P at 2.07 Å, 1 Th at 2.89 Å, 4 Cs at 3.57–4.12 Å
S ×4 at 0.7749 0.5641 0.6915; neighbours 1 P at 2.06 Å, 1 Th at 2.93 Å, 4 Cs at 3.48–4.18 Å
S ×4 at 0.7925 0.8411 0.5932; neighbours 1 P at 2.05 Å, 1 Th at 2.97 Å, 4 Cs at 3.63–3.79 Å
S ×4 at 0.8542 0.6907 0.4568; neighbours 1 P at 2.05 Å, 1 Th at 3.08 Å, 4 Cs at 3.52–4.30 Å
S ×4 at 0.6359 0.8281 0.4359; neighbours 1 P at 2.05 Å, 1 Th at 3.00 Å, 4 Cs at 3.67–3.77 Å
S ×4 at 0.1601 0.9662 0.5423; neighbours 1 P at 2.00 Å, 5 Cs at 3.39–3.79 Å
S ×4 at 0.5254 0.4001 0.2620; neighbours 1 P at 1.99 Å, 5 Cs at 3.27–4.45 Å
S ×4 at 0.2094 0.7686 0.2895; neighbours 1 P at 2.02 Å, 5 Cs at 3.32–4.28 Å
S ×4 at 0.9975 0.5958 0.2732; neighbours 1 P at 2.01 Å, 5 Cs at 3.38–3.90 Å
Volume 620.0 Å³ per formula unit, formation energy -26.14 eV per formula unit

### CsVP2S7
Space group C2 (No. 5), 22 atoms in the conventional cell
Cell: a = 8.590 Å, b = 9.524 Å, c = 6.645 Å, β = 97.97 °
Cs ×2 at 0.5000 0.6115 0.5000; neighbours 12 S at 3.51–4.14 Å
V ×2 at 0.5000 0.0001 0.0000; neighbours 6 S at 2.43–2.46 Å
P ×4 at 0.8036 0.8569 0.9178; neighbours 4 S at 2.01–2.13 Å
S ×4 at 0.6596 0.9753 0.7216; neighbours 1 P at 2.01 Å, 1 V at 2.46 Å, 2 Cs at 3.69–3.94 Å
S ×4 at 0.6929 0.8364 0.1662; neighbours 1 P at 2.03 Å, 1 V at 2.43 Å, 2 Cs at 3.64–4.14 Å
S ×4 at 0.3713 0.1854 0.7772; neighbours 1 P at 2.01 Å, 1 V at 2.46 Å, 1 Cs at 3.53 Å
S ×2 at 0.5000 0.4923 0.0000; neighbours 2 P at 2.13 Å, 2 Cs at 3.51 Å
Volume 269.2 Å³ per formula unit, formation energy -8.27 eV per formula unit

### Cs3Zr2P5S18
Space group Cc (No. 9), 112 atoms in the conventional cell
Cell: a = 9.290 Å, b = 9.871 Å, c = 33.818 Å, β = 94.40 °
Cs ×4 at 0.3809 0.0982 0.8633; neighbours 12 S at 3.53–4.54 Å
Cs ×4 at 0.8860 0.1065 0.5685; neighbours 11 S at 3.51–4.54 Å
Cs ×4 at 0.7997 0.1422 0.7550; neighbours 11 S at 3.48–4.34 Å
Zr ×4 at 0.4399 0.0864 0.6550; neighbours 7 S at 2.58–2.71 Å
Zr ×4 at 0.3305 0.7943 0.9632; neighbours 7 S at 2.57–2.71 Å
P ×4 at 0.4053 0.2486 0.7391; neighbours 4 S at 1.96–2.16 Å
P ×4 at 0.6162 0.8092 0.6744; neighbours 4 S at 2.02–2.11 Å
P ×4 at 0.4120 0.1471 0.5586; neighbours 4 S at 2.03 Å
P ×4 at 0.4718 0.7224 0.8789; neighbours 4 S at 1.97–2.15 Å
P ×4 at 0.0366 0.9666 0.9441; neighbours 4 S at 2.01–2.12 Å
S ×4 at 0.6787 0.7985 0.7357; neighbours 2 P at 2.11–2.16 Å, 2 Cs at 3.62–3.94 Å
S ×4 at 0.4820 0.3258 0.7898; neighbours 1 P at 1.96 Å, 3 Cs at 3.53–3.73 Å
S ×4 at 0.4940 0.3190 0.6900; neighbours 1 P at 2.03 Å, 1 Zr at 2.61 Å, 2 Cs at 3.87–4.34 Å
S ×4 at 0.6967 0.9869 0.6549; neighbours 1 P at 2.04 Å, 1 Zr at 2.58 Å, 2 Cs at 3.72–3.77 Å
S ×4 at 0.3986 0.8201 0.6694; neighbours 1 P at 2.02 Å, 1 Zr at 2.71 Å, 2 Cs at 3.56–4.01 Å
S ×4 at 0.5236 0.2570 0.6021; neighbours 1 P at 2.05 Å, 1 Zr at 2.62 Å, 2 Cs at 3.82–3.93 Å
S ×4 at 0.7364 0.7475 0.5342; neighbours 1 P at 2.03 Å, 1 Zr at 2.65 Å, 2 Cs at 3.80–3.95 Å
S ×4 at 0.2602 0.7473 0.8874; neighbours 1 P at 2.02 Å, 1 Zr at 2.64 Å, 2 Cs at 3.75–3.85 Å
S ×4 at 0.4114 0.0458 0.7309; neighbours 1 P at 2.02 Å, 1 Zr at 2.63 Å, 3 Cs at 3.76–4.54 Å
S ×4 at 0.5404 0.2637 0.9501; neighbours 1 P at 2.01 Å, 1 Zr at 2.71 Å, 2 Cs at 3.58–4.54 Å
S ×4 at 0.5339 0.1108 0.5123; neighbours 1 P at 2.04 Å, 1 Zr at 2.59 Å, 1 Cs at 3.66 Å
S ×4 at 0.5682 0.8170 0.9271; neighbours 1 P at 2.03 Å, 1 Zr at 2.61 Å, 2 Cs at 3.85–4.33 Å
S ×4 at 0.2337 0.0387 0.9642; neighbours 1 P at 2.03 Å, 1 Zr at 2.57 Å, 1 Cs at 3.82 Å
S ×4 at 0.8693 0.9641 0.4732; neighbours 1 P at 2.02 Å, 1 Zr at 2.59 Å, 1 Cs at 3.51 Å
S ×4 at 0.3614 0.9738 0.5870; neighbours 1 P at 2.03 Å, 1 Zr at 2.61 Å, 1 Cs at 3.69 Å
S ×4 at 0.1689 0.1430 0.6440; neighbours 1 P at 2.02 Å, 1 Zr at 2.58 Å, 1 Cs at 3.54 Å
S ×4 at 0.0109 0.0083 0.8824; neighbours 2 P at 2.12–2.15 Å, 2 Cs at 3.66–4.26 Å
S ×4 at 0.5430 0.7758 0.8279; neighbours 1 P at 1.97 Å, 3 Cs at 3.48–3.76 Å
Volume 772.9 Å³ per formula unit, formation energy -26.31 eV per formula unit

### Cs4P2Se9
Space group C2/c (No. 15), 60 atoms in the conventional cell
Cell: a = 9.983 Å, b = 10.538 Å, c = 19.402 Å, β = 93.68 °
Cs ×8 at 0.5334 0.2498 0.9754; neighbours 10 Se at 3.61–4.64 Å
Cs ×8 at 0.3406 0.9051 0.6725; neighbours 10 Se at 3.64–4.41 Å
P ×8 at 0.2578 0.9922 0.8779; neighbours 4 Se at 2.16–2.33 Å
Se ×8 at 0.6937 0.7980 0.6457; neighbours 1 P at 2.16 Å, 5 Cs at 3.61–4.41 Å
Se ×8 at 0.3693 0.8756 0.3190; neighbours 1 P at 2.16 Å, 4 Cs at 3.61–3.70 Å
Se ×8 at 0.9701 0.9754 0.1504; neighbours 1 P at 2.33 Å, 1 Se at 2.34 Å, 4 Cs at 3.79–4.24 Å
Se ×8 at 0.7524 0.0357 0.5126; neighbours 1 P at 2.18 Å, 5 Cs at 3.66–3.76 Å
Se ×4 at 0.5000 0.4004 0.7500; neighbours 2 Se at 2.34 Å, 4 Cs at 3.81–4.64 Å
Volume 509.2 Å³ per formula unit, formation energy -12.46 eV per formula unit

### Cs4Th2P5Se17
Space group P2_1/c (No. 14), 112 atoms in the conventional cell
Cell: a = 10.198 Å, b = 31.997 Å, c = 10.686 Å, β = 95.92 °
Cs ×4 at 0.6855 0.7332 0.2025; neighbours 11 Se at 3.60–4.72 Å
Cs ×4 at 0.8038 0.2720 0.8319; neighbours 10 Se at 3.53–4.02 Å
Cs ×4 at 0.8227 0.0534 0.3529; neighbours 12 Se at 3.70–4.53 Å
Cs ×4 at 0.3026 0.0658 0.2625; neighbours 12 Se at 3.55–4.68 Å
Th ×4 at 0.6483 0.5988 0.7127; neighbours 9 Se at 2.89–3.24 Å
Th ×4 at 0.2099 0.6080 0.6646; neighbours 8 Se at 2.94–3.11 Å
P ×4 at 0.9752 0.5286 0.5537; neighbours 3 Se at 2.17–2.19 Å, 1 P at 2.25 Å
P ×4 at 0.3796 0.8123 0.9989; neighbours 3 Se at 2.12–2.22 Å, 1 P at 2.22 Å
P ×4 at 0.9952 0.6661 0.8682; neighbours 3 Se at 2.13–2.21 Å, 1 P at 2.23 Å
P ×4 at 0.1404 0.1352 0.5095; neighbours 3 Se at 2.13–2.19 Å, 1 P at 2.23 Å
P ×4 at 0.5198 0.1372 0.0964; neighbours 3 Se at 2.13–2.24 Å, 1 P at 2.22 Å
Se ×4 at 0.3133 0.3522 0.5247; neighbours 1 P at 2.19 Å, 1 Th at 3.04 Å, 3 Cs at 3.66–4.52 Å
Se ×4 at 0.9794 0.7320 0.8888; neighbours 1 P at 2.13 Å, 4 Cs at 3.53–4.72 Å
Se ×4 at 0.0673 0.3600 0.3204; neighbours 1 P at 2.21 Å, 2 Th at 3.03–3.24 Å
Se ×4 at 0.1943 0.6413 0.9215; neighbours 1 P at 2.20 Å, 1 Th at 2.96 Å, 2 Cs at 3.72–3.83 Å
Se ×4 at 0.1696 0.8266 0.9667; neighbours 1 P at 2.18 Å, 1 Th at 2.97 Å, 2 Cs at 3.67–3.81 Å
Se ×4 at 0.5623 0.2475 0.0617; neighbours 1 P at 2.12 Å, 4 Cs at 3.64–3.78 Å
Se ×4 at 0.4297 0.6404 0.2055; neighbours 1 P at 2.13 Å, 4 Cs at 3.61–3.96 Å
Se ×4 at 0.8941 0.4741 0.2701; neighbours 1 P at 2.19 Å, 1 Th at 2.94 Å, 3 Cs at 3.55–4.53 Å
Se ×4 at 0.0312 0.5805 0.4394; neighbours 1 P at 2.17 Å, 1 Th at 3.00 Å, 2 Cs at 3.70–3.87 Å
Se ×4 at 0.2336 0.0239 0.9232; neighbours 1 P at 2.17 Å, 1 Th at 3.11 Å, 2 Cs at 3.85 Å
Se ×4 at 0.9343 0.8527 0.6808; neighbours 1 P at 2.13 Å, 4 Cs at 3.65–3.93 Å
Se ×4 at 0.4673 0.0183 0.7421; neighbours 1 Se at 2.36 Å, 1 Th at 2.89 Å, 2 Cs at 3.57–3.80 Å
Se ×4 at 0.8422 0.9305 0.4329; neighbours 1 P at 2.19 Å, 1 Th at 3.06 Å, 3 Cs at 3.71–4.02 Å
Se ×4 at 0.3261 0.1645 0.5853; neighbours 1 P at 2.19 Å, 1 Th at 3.00 Å, 3 Cs at 3.77–4.66 Å
Se ×4 at 0.4269 0.5785 0.4999; neighbours 1 P at 2.24 Å, 2 Th at 3.10 Å, 2 Cs at 4.15–4.40 Å
Se ×4 at 0.5749 0.0724 0.6422; neighbours 1 Se at 2.36 Å, 2 Th at 3.00–3.07 Å, 3 Cs at 4.23–4.68 Å
Se ×4 at 0.4338 0.6716 0.6995; neighbours 1 P at 2.22 Å, 2 Th at 3.05–3.19 Å, 2 Cs at 3.98–4.02 Å
Volume 867.1 Å³ per formula unit, formation energy -26.85 eV per formula unit

### Cs5SiP3
Space group Pnma (No. 62), 36 atoms in the conventional cell
Cell: a = 13.957 Å, b = 5.910 Å, c = 15.355 Å
Cs ×4 at 0.0629 0.2500 0.5480; neighbours 6 P at 3.59–4.38 Å, 11 Cs at 3.70–5.91 Å, 2 Si at 3.86 Å
Cs ×4 at 0.9520 0.7500 0.1529; neighbours 14 Cs at 3.62–5.91 Å, 6 P at 3.75–4.18 Å
Cs ×4 at 0.7766 0.2500 0.7956; neighbours 5 P at 3.47–3.84 Å, 11 Cs at 3.69–5.91 Å, 2 Si at 3.69 Å
Cs ×4 at 0.3535 0.2500 0.4503; neighbours 6 P at 3.56–4.27 Å, 13 Cs at 3.62–5.91 Å, 2 Si at 3.79 Å
Cs ×4 at 0.1193 0.2500 0.3123; neighbours 5 P at 3.48–4.03 Å, 13 Cs at 3.69–5.91 Å, 1 Si at 4.29 Å
Si ×4 at 0.7603 0.2500 0.4357; neighbours 3 P at 2.19 Å, 7 Cs at 3.69–4.29 Å
P ×4 at 0.8634 0.2500 0.3276; neighbours 1 Si at 2.20 Å, 10 Cs at 3.58–4.38 Å
P ×4 at 0.8072 0.2500 0.5716; neighbours 1 Si at 2.19 Å, 9 Cs at 3.47–3.92 Å
P ×4 at 0.8946 0.7500 0.9142; neighbours 1 Si at 2.19 Å, 9 Cs at 3.48–3.84 Å
Volume 316.6 Å³ per formula unit, formation energy -4.71 eV per formula unit


# Relaxed crystal structures (±1.2 kcal/mol per atom)

CsZn4P3
Space group P4/mmm (No. 123), 8 atoms in the conventional cell
Cell: a = 4.064 Å, c = 10.250 Å
Cs ×1 at 0.0000 0.0000 0.5000
Zn ×4 at 0.5000 0.0000 0.8458
P ×2 at 0.5000 0.5000 0.7199
P ×1 at 0.0000 0.0000 0.0000
Volume 169.3 Å³ per formula unit, formation energy -77 kcal/mol

CsPb3
Space group P6_3/mmc (No. 194), 8 atoms in the conventional cell
Cell: a = 7.900 Å, c = 5.661 Å
Cs ×2 at 0.6667 0.3333 0.2500
Pb ×6 at 0.2648 0.1324 0.7500
Volume 153.0 Å³ per formula unit, formation energy -17 kcal/mol

Cs2Pd3S4
Space group Fmmm (No. 69), 36 atoms in the conventional cell
Cell: a = 6.265 Å, b = 10.605 Å, c = 13.795 Å
Cs ×8 at 0.5000 0.0000 0.6618
Pd ×4 at 0.5000 0.0000 0.0000
Pd ×8 at 0.2500 0.7500 0.5000
S ×16 at 0.5000 0.1683 0.8899
Volume 229.1 Å³ per formula unit, formation energy -183 kcal/mol

Cs2Pd4U6S17
Space group P4/mnc (No. 128), 58 atoms in the conventional cell
Cell: a = 10.386 Å, c = 12.738 Å
Cs ×4 at 0.0000 0.0000 0.2177
U ×8 at 0.1205 0.2402 0.5000
U ×4 at 0.5000 0.0000 0.2500
Pd ×8 at 0.4307 0.1429 0.5000
S ×16 at 0.2791 0.0900 0.3692
S ×16 at 0.0768 0.2948 0.1300
S ×2 at 0.0000 0.0000 0.5000
Volume 687.0 Å³ per formula unit, formation energy -980 kcal/mol